Crystal structures of Li2V3O8 (computed, ±8 kJ/mol)

1) P1, 138.4 Å³ per formula unit, relative energy 22.4 kJ/mol
   Li: 4 O at 1.89–1.98 Å
   V: 6 O at 1.64–2.42 Å, 0 to 1 V at 2.83–2.86 Å
   O: 2 to 3 V at 1.64–2.42 Å, 1 Li at 1.89–1.98 Å
2) P2_12_12_1, 137.8 Å³ per formula unit, relative energy 22.5 kJ/mol
   Li: 4 O at 1.91–1.97 Å
   V: 6 O at 1.65–2.36 Å, 1 to 2 V at 2.85–2.87 Å
   O: 2 to 3 V at 1.65–2.36 Å, 1 Li at 1.91–1.97 Å
3) P4bm, 148.0 Å³ per formula unit, relative energy 0.0 kJ/mol
   Li: 4 O at 1.86–2.07 Å
   V: 4 to 5 O at 1.60–2.01 Å
   O: 1 to 2 V at 1.60–2.01 Å, 0 to 2 Li at 1.86–2.07 Å